## Cs2CuECl6, E = Al, Ga and In, space group Fm-3m (No. 225) (computed, ±0.03 eV/atom)

compound,a (Å),volume per formula unit (Å³),E–Cl distance (Å),formation energy (eV/atom)
Cs2CuAlCl6,9.902,242.7,2.34,−1.842
Cs2CuGaCl6,9.932,244.9,2.38,−1.647
Cs2CuInCl6,10.135,260.3,2.51,−1.682


## Cs2CuZCl6, Z = La, Ce, Sm, Tb and Er, space group Fm-3m (No. 225) (±3 kJ/mol per atom)

compound: Cs2CuLaCl6, Cs2CuCeCl6, Cs2CuSmCl6, Cs2CuTbCl6, Cs2CuErCl6
a (Å): 10.586, 10.533, 10.435, 10.374, 10.323
volume per formula unit (Å³): 296.6, 292.1, 284.0, 279.1, 275.0
formation energy (kJ/mol): -2092, -2093, -2090, -2098, -2115